Relaxed crystal structures (calculated, machine-learned potential, ±0.05 eV per atom)

### NaCoSO4F
Space group C2/c (No. 15), 32 atoms in the conventional cell
Cell: a = 6.607 Å, b = 8.581 Å, c = 7.118 Å, β = 114.54 °
Na ×4 at 0.5000 0.1635 0.2500
Co ×4 at 0.0000 0.0000 0.0000
S ×4 at 0.5000 0.8185 0.2500
O ×8 at 0.6072 0.7202 0.1468
O ×8 at 0.3341 0.9202 0.0950
F ×4 at 0.5000 0.4130 0.2500
Volume 91.8 Å³ per formula unit, formation energy -15.61 eV per formula unit

---

### CsGe
Space group Cmcm (No. 63), 8 atoms in the conventional cell
Cell: a = 5.643 Å, b = 13.547 Å, c = 4.002 Å
Cs ×4 at 0.0000 0.3481 0.7500
Ge ×4 at 0.0000 0.0539 0.7500
Volume 76.5 Å³ per formula unit, formation energy -0.25 eV per formula unit